# Relaxed crystal structures (calculated, from a machine-learned potential, ±0.05 eV per atom)

MgH12SO10
Space group Cc (No. 9), 192 atoms in the conventional cell
Cell: a = 11.374 Å, b = 7.899 Å, c = 21.477 Å, β = 90.01 °
Mg ×4; neighbours 6 O at 2.02–2.15 Å
Mg ×4; neighbours 5 O at 1.99–2.19 Å
H ×4; neighbours 1 O at 0.97 Å
H ×4; neighbours 1 O at 0.97 Å
H ×4; neighbours 1 O at 0.99 Å
H ×4; neighbours 1 O at 0.97 Å
H ×4; neighbours 1 O at 0.98 Å
H ×4; neighbours 1 O at 0.97 Å
H ×4; neighbours 1 O at 0.98 Å
H ×4; neighbours 1 O at 0.97 Å
H ×4; neighbours 1 O at 1.06 Å
H ×4; neighbours 1 O at 0.97 Å
H ×4
H ×4
H ×4; neighbours 1 O at 0.98 Å
H ×4; neighbours 1 O at 0.98 Å
H ×4; neighbours 1 O at 0.97 Å
H ×4; neighbours 1 O at 0.97 Å
H ×4; neighbours 1 O at 0.98 Å
H ×4; neighbours 1 O at 0.98 Å
H ×4; neighbours 1 O at 0.97 Å
H ×4; neighbours 1 O at 0.98 Å
H ×4; neighbours 1 O at 0.98 Å
H ×4; neighbours 1 O at 0.97 Å
H ×4; neighbours 1 O at 0.98 Å
H ×4; neighbours 1 O at 0.97 Å
S ×4; neighbours 3 O at 1.51–1.57 Å
S ×4; neighbours 3 O at 1.48–1.70 Å
O ×4; neighbours 1 S at 1.51 Å
O ×4; neighbours 1 S at 1.48 Å
O ×4; neighbours 2 H at 0.97 Å
O ×4; neighbours 2 H at 0.97 Å
O ×4; neighbours 1 S at 1.53 Å
O ×4; neighbours 1 S at 1.49 Å
O ×4; neighbours 1 S at 1.57 Å
O ×4; neighbours 1 H at 0.97 Å, 1 S at 1.70 Å
O ×4; neighbours 2 H at 0.97 Å, 1 Mg at 2.07 Å
O ×4; neighbours 2 H at 0.97 Å, 1 Mg at 2.04 Å
O ×4; neighbours 2 H at 0.97 Å, 1 Mg at 2.02 Å
O ×4; neighbours 2 H at 0.97 Å, 1 Mg at 2.03 Å
O ×4; neighbours 1 O at 1.33 Å, 1 Mg at 2.19 Å
O ×4; neighbours 1 O at 1.33 Å
O ×4; neighbours 2 H at 0.98 Å, 1 Mg at 1.99 Å
O ×4; neighbours 2 H at 0.97 Å, 1 Mg at 2.00 Å
O ×4; neighbours 2 H at 0.97 Å, 1 Mg at 2.01 Å
O ×4; neighbours 2 H at 0.98 Å, 1 Mg at 1.99 Å
O ×4; neighbours 1 H at 1.06 Å, 1 O at 1.33 Å, 1 Mg at 2.13 Å
O ×4; neighbours 1 O at 1.33 Å, 1 Mg at 2.15 Å
Volume 241.2 Å³ per formula unit, formation energy -27.23 eV per formula unit

MgH4S2O9
Space group P2_1/c (No. 14), 64 atoms in the conventional cell
Cell: a = 8.799 Å, b = 5.047 Å, c = 18.587 Å, β = 105.91 °
Mg ×4; neighbours 6 O at 2.01–2.28 Å
H ×4; neighbours 1 O at 0.97 Å
H ×4; neighbours 1 O at 0.98 Å
H ×4; neighbours 1 O at 1.03 Å
H ×4; neighbours 1 O at 0.97 Å
S ×4; neighbours 4 O at 1.45–1.54 Å
S ×4; neighbours 3 O at 1.48–1.75 Å
O ×4; neighbours 2 H at 0.97 Å
O ×4; neighbours 1 H at 1.03 Å, 1 S at 1.54 Å
O ×4; neighbours 1 S at 1.45 Å, 1 Mg at 2.04 Å
O ×4; neighbours 1 S at 1.45 Å, 1 Mg at 2.03 Å
O ×4; neighbours 1 S at 1.45 Å, 1 Mg at 2.01 Å
O ×4; neighbours 1 H at 0.98 Å, 1 O at 1.44 Å
O ×4; neighbours 1 O at 1.44 Å, 1 S at 1.75 Å, 1 Mg at 2.28 Å
O ×4; neighbours 1 S at 1.48 Å, 1 Mg at 2.05 Å
O ×4; neighbours 1 S at 1.48 Å, 1 Mg at 2.02 Å
Volume 198.4 Å³ per formula unit, formation energy -22.45 eV per formula unit

MgH6S4O16
Space group P2_1/c (No. 14), 54 atoms in the conventional cell
Cell: a = 5.078 Å, b = 15.294 Å, c = 7.791 Å, β = 104.41 °
Mg ×2; neighbours 6 O at 2.02–2.08 Å
H ×4; neighbours 1 O at 0.99 Å
H ×4; neighbours 1 O at 1.00 Å
H ×4; neighbours 1 O at 1.01 Å
S ×4; neighbours 4 O at 1.43–1.53 Å
S ×4; neighbours 4 O at 1.44–1.55 Å
O ×4; neighbours 1 S at 1.46 Å
O ×4; neighbours 1 H at 0.99 Å, 1 S at 1.55 Å
O ×4; neighbours 1 S at 1.44 Å, 1 Mg at 2.06 Å
O ×4; neighbours 1 S at 1.44 Å, 1 Mg at 2.02 Å
O ×4; neighbours 1 S at 1.43 Å, 1 Mg at 2.08 Å
O ×4; neighbours 1 S at 1.43 Å
O ×4; neighbours 1 H at 1.00 Å, 1 S at 1.52 Å
O ×4; neighbours 1 H at 1.01 Å, 1 S at 1.53 Å
Volume 293.1 Å³ per formula unit, formation energy -40.98 eV per formula unit

MgH10SO9
Space group P-1 (No. 2), 42 atoms in the conventional cell
Cell: a = 5.589 Å, b = 6.651 Å, c = 10.349 Å, α = 73.15 °, β = 89.29 °, γ = 77.57 °
Mg ×1; neighbours 6 O at 2.02–2.10 Å
Mg ×1; neighbours 6 O at 2.04–2.08 Å
H ×2; neighbours 1 O at 0.97 Å
H ×2; neighbours 1 O at 0.97 Å
H ×2; neighbours 1 O at 0.98 Å
H ×2; neighbours 1 O at 0.97 Å
H ×2; neighbours 1 O at 0.97 Å
H ×2; neighbours 1 O at 0.97 Å
H ×2; neighbours 1 O at 0.97 Å
H ×2; neighbours 1 O at 0.98 Å
H ×2; neighbours 1 O at 0.98 Å
H ×2; neighbours 1 O at 0.98 Å
S ×2; neighbours 4 O at 1.46–1.50 Å
O ×2; neighbours 2 H at 0.97 Å
O ×2; neighbours 2 H at 0.97 Å, 1 Mg at 2.06 Å
O ×2; neighbours 2 H at 0.97 Å, 1 Mg at 2.10 Å
O ×2; neighbours 2 H at 0.98 Å, 1 Mg at 2.07 Å
O ×2; neighbours 1 S at 1.46 Å
O ×2; neighbours 1 S at 1.46 Å
O ×2; neighbours 1 S at 1.50 Å, 1 Mg at 2.08 Å
O ×2; neighbours 1 S at 1.47 Å, 1 Mg at 2.02 Å
O ×2; neighbours 2 H at 0.98 Å, 1 Mg at 2.04 Å
Volume 179.5 Å³ per formula unit, formation energy -30.42 eV per formula unit

MgH12SO9
Space group P1 (No. 1), 23 atoms in the conventional cell
Cell: a = 4.573 Å, b = 6.177 Å, c = 8.444 Å, α = 80.74 °, β = 80.04 °, γ = 89.76 °
Mg ×1; neighbours 4 O at 1.90–2.00 Å
H ×1; neighbours 1 O at 1.00 Å
H ×1; neighbours 1 O at 0.98 Å
H ×1; neighbours 1 O at 0.96 Å
H ×1; neighbours 1 O at 0.97 Å
H ×1; neighbours 1 O at 0.98 Å
H ×1
H ×1; neighbours 1 O at 1.00 Å
H ×1; neighbours 1 O at 0.96 Å
H ×1; neighbours 1 O at 1.00 Å
H ×1; neighbours 1 O at 1.00 Å
H ×1
H ×1; neighbours 1 O at 0.97 Å
S ×1; neighbours 3 O at 1.50–1.61 Å
O ×1; neighbours 1 S at 1.50 Å, 1 Mg at 1.99 Å
O ×1; neighbours 1 H at 1.00 Å, 1 O at 1.46 Å
O ×1; neighbours 1 S at 1.50 Å, 1 Mg at 2.00 Å
O ×1; neighbours 1 H at 1.00 Å, 1 S at 1.61 Å
O ×1; neighbours 2 H at 0.97 Å
O ×1; neighbours 2 H at 0.96 Å
O ×1; neighbours 1 H at 1.00 Å, 1 O at 1.46 Å
O ×1; neighbours 1 H at 0.96 Å, 1 Mg at 1.90 Å
O ×1; neighbours 2 H at 0.98 Å, 1 Mg at 1.98 Å
Volume 231.8 Å³ per formula unit, formation energy -25.35 eV per formula unit

MgH2S2O8
Space group P2_1/c (No. 14), 26 atoms in the conventional cell
Cell: a = 4.667 Å, b = 8.463 Å, c = 7.778 Å, β = 108.74 °
Mg ×2; neighbours 6 O at 2.03–2.18 Å
H ×4; neighbours 1 O at 0.99 Å
S ×4; neighbours 3 O at 1.47–1.72 Å
O ×4; neighbours 1 O at 1.45 Å, 1 S at 1.72 Å
O ×4; neighbours 1 S at 1.47 Å, 1 Mg at 2.03 Å
O ×4; neighbours 1 H at 0.99 Å, 1 O at 1.45 Å, 1 Mg at 2.18 Å
O ×4; neighbours 1 S at 1.50 Å, 1 Mg at 2.07 Å
Volume 145.5 Å³ per formula unit, formation energy -15.70 eV per formula unit

MgH22SO15
Space group P-1 (No. 2), 78 atoms in the conventional cell
Cell: a = 6.687 Å, b = 6.741 Å, c = 17.289 Å, α = 88.05 °, β = 89.42 °, γ = 62.62 °
Mg ×1; neighbours 6 O at 2.05–2.07 Å
Mg ×1; neighbours 6 O at 2.04–2.08 Å
H ×2; neighbours 1 O at 0.97 Å
H ×2; neighbours 1 O at 0.98 Å
H ×2; neighbours 1 O at 0.97 Å
H ×2; neighbours 1 O at 0.97 Å
H ×2; neighbours 1 O at 0.97 Å
H ×2; neighbours 1 O at 0.97 Å
H ×2; neighbours 1 O at 0.98 Å
H ×2; neighbours 1 O at 0.98 Å
H ×2; neighbours 1 O at 0.98 Å
H ×2; neighbours 1 O at 0.98 Å
H ×2; neighbours 1 O at 0.98 Å
H ×2; neighbours 1 O at 0.98 Å
H ×2; neighbours 1 O at 0.98 Å
H ×2; neighbours 1 O at 0.97 Å
H ×2; neighbours 1 O at 0.97 Å
H ×2; neighbours 1 O at 0.97 Å
H ×2; neighbours 1 O at 0.98 Å
H ×2; neighbours 1 O at 0.98 Å
H ×2; neighbours 1 O at 0.98 Å
H ×2; neighbours 1 O at 0.97 Å
H ×2; neighbours 1 O at 0.97 Å
H ×2; neighbours 1 O at 0.97 Å
S ×2; neighbours 4 O at 1.46–1.48 Å
O ×2; neighbours 2 H at 0.97 Å, 1 Mg at 2.05 Å
O ×2; neighbours 2 H at 0.97 Å, 1 Mg at 2.05 Å
O ×2; neighbours 2 H at 0.97 Å, 1 Mg at 2.07 Å
O ×2; neighbours 2 H at 0.98 Å, 1 Mg at 2.08 Å
O ×2; neighbours 2 H at 0.98 Å, 1 Mg at 2.04 Å
O ×2; neighbours 2 H at 0.98 Å, 1 Mg at 2.06 Å
O ×2; neighbours 1 S at 1.47 Å
O ×2; neighbours 1 S at 1.48 Å
O ×2; neighbours 1 S at 1.48 Å
O ×2; neighbours 1 S at 1.46 Å
O ×2; neighbours 2 H at 0.97 Å
O ×2; neighbours 2 H at 0.97 Å
O ×2; neighbours 2 H at 0.98 Å
O ×2; neighbours 2 H at 0.97 Å
O ×2; neighbours 2 H at 0.97 Å
Volume 345.8 Å³ per formula unit, formation energy -50.85 eV per formula unit

Tl2MgH12S2O14
Space group P2_1/c (No. 14), 62 atoms in the conventional cell
Cell: a = 6.171 Å, b = 12.299 Å, c = 9.180 Å, β = 105.94 °
Mg ×2; neighbours 6 O at 2.03–2.09 Å
Tl ×4; neighbours 6 O at 2.75–3.13 Å
H ×4; neighbours 1 O at 0.98 Å
H ×4; neighbours 1 O at 0.97 Å
H ×4; neighbours 1 O at 0.98 Å
H ×4; neighbours 1 O at 0.98 Å
H ×4; neighbours 1 O at 0.97 Å
H ×4; neighbours 1 O at 0.98 Å
S ×4; neighbours 4 O at 1.47 Å
O ×4; neighbours 1 S at 1.48 Å, 2 Tl at 2.92–3.03 Å
O ×4; neighbours 1 S at 1.47 Å, 2 Tl at 3.09–3.13 Å
O ×4; neighbours 1 S at 1.48 Å, 1 Tl at 2.75 Å
O ×4; neighbours 1 S at 1.48 Å, 1 Tl at 2.88 Å
O ×4; neighbours 2 H at 0.97 Å, 1 Mg at 2.07 Å
O ×4; neighbours 2 H at 0.98 Å, 1 Mg at 2.09 Å
O ×4; neighbours 2 H at 0.97 Å, 1 Mg at 2.03 Å
Volume 334.9 Å³ per formula unit, formation energy -43.87 eV per formula unit